Crystal structures (computed, ±5 kJ/mol per atom)

### Mg3Si4
Space group C2/m (No. 12), 28 atoms in the conventional cell
Cell: a = 17.487 Å, b = 3.025 Å, c = 9.975 Å, β = 93.44 °
Mg ×4 at 0.8145 0.0000 0.6122; neighbours 5 Si at 2.70–2.82 Å, 5 Mg at 3.02–3.43 Å
Mg ×4 at 0.8154 0.0000 0.1519; neighbours 5 Si at 2.68–2.81 Å, 2 Mg at 3.02 Å
Mg ×4 at 0.9693 0.0000 0.8002; neighbours 8 Si at 2.68–2.91 Å, 3 Mg at 3.02–3.20 Å
Si ×4 at 0.6598 0.0000 0.6122; neighbours 1 Si at 2.32 Å, 5 Mg at 2.70–2.81 Å
Si ×4 at 0.5269 0.0000 0.6090; neighbours 2 Si at 2.32 Å, 2 Mg at 2.68 Å
Si ×4 at 0.5702 0.0000 0.9647; neighbours 2 Si at 2.37–2.60 Å, 6 Mg at 2.78–2.91 Å
Si ×4 at 0.6620 0.0000 0.1499; neighbours 1 Si at 2.37 Å, 5 Mg at 2.68–2.82 Å
Volume 131.7 Å³ per formula unit, formation energy 115 kJ/mol

### Mg3Si4
Space group P1 (No. 1), 14 atoms in the conventional cell
Cell: a = 6.077 Å, b = 6.437 Å, c = 7.679 Å, α = 77.23 °, β = 73.92 °, γ = 68.62 °
Mg ×1 at 0.2217 0.0944 0.3918; neighbours 7 Si at 2.68–3.13 Å, 3 Mg at 3.12–3.35 Å
Mg ×1 at 0.6612 0.3545 0.4337; neighbours 5 Si at 2.75–2.92 Å, 5 Mg at 3.12–3.47 Å
Mg ×1 at 0.3411 0.2605 0.8175; neighbours 5 Si at 2.77–2.99 Å, 4 Mg at 2.98–3.47 Å
Mg ×1 at 0.8800 0.8480 0.8128; neighbours 6 Si at 2.70–2.97 Å, 3 Mg at 3.08–3.38 Å
Mg ×1 at 0.0782 0.5925 0.4587; neighbours 6 Si at 2.68–2.98 Å, 5 Mg at 3.12–3.47 Å
Mg ×1 at 0.9307 0.1267 0.0688; neighbours 5 Si at 2.57–2.99 Å, 4 Mg at 2.98–3.35 Å
Si ×1 at 0.6012 0.5659 0.8389; neighbours 4 Si at 2.33–2.51 Å, 2 Mg at 2.85–2.99 Å
Si ×1 at 0.4230 0.8361 0.0701; neighbours 3 Si at 2.38–2.51 Å, 4 Mg at 2.89–3.00 Å
Si ×1 at 0.4238 0.4424 0.1496; neighbours 3 Si at 2.38–2.47 Å, 4 Mg at 2.78–2.99 Å
Si ×1 at 0.0297 0.4594 0.1386; neighbours 2 Si at 2.36–2.38 Å, 5 Mg at 2.62–2.89 Å
Si ×1 at 0.9370 0.2657 0.7140; neighbours 1 Si at 2.38 Å, 6 Mg at 2.67–2.92 Å
Si ×1 at 0.3450 0.6926 0.6334; neighbours 2 Si at 2.33–2.45 Å, 5 Mg at 2.68–2.83 Å
Si ×1 at 0.6321 0.9034 0.5144; neighbours 2 Si at 2.43–2.45 Å, 4 Mg at 2.68–2.97 Å
Si ×1 at 0.7416 0.8116 0.2044; neighbours 3 Si at 2.36–2.43 Å, 4 Mg at 2.57–3.13 Å
Volume 133.2 Å³ per formula unit, formation energy 77 kJ/mol

### Mg4Si3
Space group P1 (No. 1), 28 atoms in the conventional cell
Cell: a = 7.112 Å, b = 7.571 Å, c = 10.959 Å, α = 91.14 °, β = 100.73 °, γ = 112.94 °
Mg ×1 at 0.5943 0.9653 0.8973; neighbours 6 Si at 2.74–3.01 Å, 8 Mg at 3.04–3.42 Å
Mg ×1 at 0.7906 0.6620 0.9234; neighbours 5 Si at 2.79–2.89 Å, 7 Mg at 3.04–3.24 Å
Mg ×1 at 0.1518 0.7924 0.3521; neighbours 4 Si at 2.69–2.87 Å, 6 Mg at 3.05–3.51 Å
Mg ×1 at 0.3011 0.4899 0.2080; neighbours 6 Si at 2.71–3.08 Å, 6 Mg at 2.90–3.50 Å
Mg ×1 at 0.1376 0.0766 0.7821; neighbours 5 Si at 2.69–3.15 Å, 5 Mg at 2.96–3.28 Å
Mg ×1 at 0.9855 0.3697 0.9075; neighbours 7 Si at 2.71–3.13 Å, 5 Mg at 3.05–3.50 Å
Mg ×1 at 0.6392 0.0212 0.4238; neighbours 5 Si at 2.77–2.87 Å, 6 Mg at 2.97–3.42 Å
Mg ×1 at 0.4648 0.2922 0.5324; neighbours 4 Si at 2.71–2.84 Å, 6 Mg at 2.99–3.52 Å
Mg ×1 at 0.3432 0.8846 0.6307; neighbours 4 Si at 2.72–2.76 Å, 8 Mg at 3.04–3.29 Å
Mg ×1 at 0.3537 0.5141 0.7393; neighbours 4 Si at 2.64–2.90 Å, 8 Mg at 2.93–3.42 Å
Mg ×1 at 0.7454 0.8218 0.1757; neighbours 5 Si at 2.68–3.05 Å, 6 Mg at 3.12–3.42 Å
Mg ×1 at 0.0564 0.2349 0.3664; neighbours 5 Si at 2.71–2.89 Å, 5 Mg at 2.90–3.42 Å
Mg ×1 at 0.9496 0.4928 0.5772; neighbours 5 Si at 2.74–3.10 Å, 6 Mg at 3.03–3.51 Å
Mg ×1 at 0.7266 0.7770 0.6593; neighbours 4 Si at 2.68–2.85 Å, 8 Mg at 2.93–3.52 Å
Mg ×1 at 0.4885 0.2903 0.0373; neighbours 6 Si at 2.81–3.05 Å, 5 Mg at 3.15–3.28 Å
Mg ×1 at 0.2578 0.8583 0.0918; neighbours 5 Si at 2.71–3.01 Å, 5 Mg at 3.08–3.37 Å
Si ×1 at 0.7404 0.1585 0.6749; neighbours 1 Si at 2.44 Å, 8 Mg at 2.72–3.15 Å
Si ×1 at 0.3547 0.5925 0.4817; neighbours 1 Si at 2.51 Å, 8 Mg at 2.71–3.07 Å
Si ×1 at 0.0207 0.0535 0.0030; neighbours 1 Si at 2.40 Å, 7 Mg at 2.69–3.05 Å
Si ×1 at 0.9107 0.5278 0.1525; neighbours 2 Si at 2.44–2.50 Å, 7 Mg at 2.74–3.13 Å
Si ×1 at 0.1514 0.7171 0.8193; neighbours 8 Mg at 2.71–3.01 Å
Si ×1 at 0.5589 0.2912 0.7935; neighbours 1 Si at 2.44 Å, 7 Mg at 2.64–2.88 Å
Si ×1 at 0.7403 0.3900 0.3285; neighbours 3 Si at 2.42–2.50 Å, 3 Mg at 2.78–2.89 Å
Si ×1 at 0.3794 0.1628 0.2755; neighbours 1 Si at 2.42 Å, 7 Mg at 2.77–2.94 Å
Si ×1 at 0.6845 0.6662 0.4027; neighbours 3 Si at 2.43–2.51 Å, 5 Mg at 2.81–3.10 Å
Si ×1 at 0.9975 0.9430 0.5137; neighbours 1 Si at 2.47 Å, 6 Mg at 2.68–2.94 Å
Si ×1 at 0.4077 0.6228 0.9922; neighbours 8 Mg at 2.71–2.87 Å
Si ×1 at 0.8488 0.1880 0.1223; neighbours 2 Si at 2.40–2.44 Å, 6 Mg at 2.68–3.08 Å
Volume 132.8 Å³ per formula unit, formation energy 20 kJ/mol

### Mg6Si5
Space group P1 (No. 1), 22 atoms in the conventional cell
Cell: a = 4.291 Å, b = 6.796 Å, c = 14.075 Å, α = 87.87 °, β = 88.59 °, γ = 88.08 °
Mg ×1 at 0.8671 0.7600 0.9958; neighbours 4 Si at 2.80–3.12 Å, 7 Mg at 3.16–3.44 Å
Mg ×1 at 0.2984 0.6656 0.4889; neighbours 4 Si at 2.67–2.84 Å, 8 Mg at 2.89–3.31 Å
Mg ×1 at 0.8253 0.4867 0.3521; neighbours 7 Si at 2.88–3.12 Å, 6 Mg at 3.14–3.51 Å
Mg ×1 at 0.7662 0.7832 0.6182; neighbours 4 Si at 2.70–2.85 Å, 5 Mg at 2.82–3.08 Å
Mg ×1 at 0.3890 0.0980 0.9085; neighbours 3 Si at 2.74–2.83 Å, 9 Mg at 2.85–3.44 Å
Mg ×1 at 0.3533 0.4988 0.1605; neighbours 6 Si at 2.82–3.04 Å, 5 Mg at 3.22–3.48 Å
Mg ×1 at 0.8033 0.9841 0.4184; neighbours 7 Si at 2.89–3.12 Å, 5 Mg at 3.08–3.51 Å
Mg ×1 at 0.8115 0.3410 0.5806; neighbours 6 Si at 2.75–2.97 Å, 6 Mg at 3.07–3.42 Å
Mg ×1 at 0.9246 0.9768 0.7835; neighbours 4 Si at 2.74–2.86 Å, 5 Mg at 2.82–3.29 Å
Mg ×1 at 0.3474 0.9863 0.1162; neighbours 6 Si at 2.77–2.92 Å, 6 Mg at 3.00–3.35 Å
Mg ×1 at 0.8616 0.2783 0.0263; neighbours 3 Si at 2.68–2.74 Å, 8 Mg at 2.97–3.30 Å
Mg ×1 at 0.8816 0.4306 0.8167; neighbours 7 Si at 2.72–3.14 Å, 6 Mg at 3.09–3.43 Å
Si ×1 at 0.2604 0.0319 0.5794; neighbours 2 Si at 2.43–2.46 Å, 5 Mg at 2.76–3.07 Å
Si ×1 at 0.3231 0.2828 0.4531; neighbours 2 Si at 2.36–2.43 Å, 7 Mg at 2.67–3.12 Å
Si ×1 at 0.8231 0.1831 0.2126; neighbours 3 Si at 2.46–2.66 Å, 5 Mg at 2.68–2.98 Å
Si ×1 at 0.3607 0.4905 0.9606; neighbours 1 Si at 2.47 Å, 8 Mg at 2.71–3.01 Å
Si ×1 at 0.2952 0.5534 0.6797; neighbours 2 Si at 2.40–2.47 Å, 6 Mg at 2.70–2.97 Å
Si ×1 at 0.3263 0.7885 0.3041; neighbours 3 Si at 2.49–2.60 Å, 7 Mg at 2.70–3.07 Å
Si ×1 at 0.8445 0.7919 0.2044; neighbours 3 Si at 2.53–2.66 Å, 6 Mg at 2.77–3.04 Å
Si ×1 at 0.3992 0.2110 0.7198; neighbours 2 Si at 2.40–2.46 Å, 6 Mg at 2.74–2.98 Å
Si ×1 at 0.4256 0.7265 0.8244; neighbours 2 Si at 2.47 Å, 6 Mg at 2.76–3.14 Å
Si ×1 at 0.3124 0.1548 0.3000; neighbours 4 Si at 2.36–2.50 Å, 5 Mg at 2.87–3.12 Å
Volume 204.9 Å³ per formula unit, formation energy 65 kJ/mol